## Crystal structure (computed, machine-learned potential, ±0.03 eV per atom)

### Ca3Mg2FeC6O18
Space group P-1 (No. 2), 30 atoms in the conventional cell
Cell: a = 4.801 Å, b = 5.995 Å, c = 12.296 Å, α = 100.06 °, β = 90.05 °, γ = 113.57 °
Ca ×2 at 0.6604 0.8319 0.8308; neighbours 6 O at 2.35–2.37 Å
Ca ×1 at 0.0000 0.5000 0.5000; neighbours 6 O at 2.37 Å
Mg ×2 at 0.6665 0.8338 0.3336; neighbours 6 O at 2.07 Å
Fe ×1 at 0.0000 0.5000 0.0000; neighbours 6 O at 2.11–2.13 Å
C ×2 at 0.6597 0.8149 0.0865; neighbours 3 O at 1.28 Å
C ×2 at 0.3223 0.1475 0.4193; neighbours 3 O at 1.28 Å
C ×2 at 0.9899 0.4813 0.7510; neighbours 3 O at 1.28 Å
O ×2 at 0.1230 0.0684 0.3366; neighbours 1 C at 1.28 Å, 1 Mg at 2.07 Å, 1 Ca at 2.37 Å
O ×2 at 0.7904 0.3986 0.6681; neighbours 1 C at 1.28 Å, 1 Mg at 2.07 Å, 1 Ca at 2.37 Å
O ×2 at 0.4687 0.7360 0.0010; neighbours 1 C at 1.28 Å, 1 Fe at 2.12 Å, 1 Ca at 2.36 Å
O ×2 at 0.5905 0.9042 0.1798; neighbours 1 C at 1.28 Å, 1 Mg at 2.07 Å, 1 Ca at 2.36 Å
O ×2 at 0.2651 0.2442 0.5134; neighbours 1 C at 1.28 Å, 1 Mg at 2.07 Å, 1 Ca at 2.38 Å
O ×2 at 0.9347 0.5861 0.8437; neighbours 1 C at 1.28 Å, 1 Fe at 2.13 Å, 1 Ca at 2.36 Å
O ×2 at 0.5836 0.1395 0.4067; neighbours 1 C at 1.28 Å, 1 Mg at 2.08 Å, 1 Ca at 2.38 Å
O ×2 at 0.2492 0.4693 0.7399; neighbours 1 C at 1.28 Å, 1 Mg at 2.07 Å, 1 Ca at 2.36 Å
O ×2 at 0.9249 0.8126 0.0775; neighbours 1 C at 1.28 Å, 1 Fe at 2.11 Å, 1 Ca at 2.35 Å
Volume 318.5 Å³ per formula unit, formation energy -69.30 eV per formula unit